# Crystal structures (calculated, from a machine-learned potential, ±0.05 eV/atom)

Ba8Si6Sn
Space group Pbcn (No. 60), 60 atoms in the conventional cell
Cell: a = 8.733 Å, b = 8.715 Å, c = 26.899 Å
Ba ×8 at 0.5494 0.8223 0.9137
Ba ×8 at 0.6856 0.5088 0.6865
Ba ×8 at 0.7098 0.5062 0.5220
Ba ×8 at 0.8243 0.6300 0.8250
Si ×8 at 0.8686 0.7313 0.6079
Si ×8 at 0.0609 0.7072 0.5454
Si ×8 at 0.0715 0.9245 0.6006
Sn ×4 at 0.5000 0.8255 0.7500
Volume 511.8 Å³ per formula unit, formation energy -0.536 eV/atom

BaTc2Si
Space group F-43m (No. 216), 16 atoms in the conventional cell
Cell: a = 6.733 Å
Ba ×4 at 0.5000 0.5000 0.5000
Si ×4 at 0.7500 0.2500 0.2500
Tc ×4 at 0.0000 0.5000 0.5000
Tc ×4 at 0.2500 0.7500 0.7500
Volume 76.3 Å³ per formula unit, formation energy 0.965 eV/atom

Ba2SiTe4
Space group P2_1/m (No. 11), 14 atoms in the conventional cell
Cell: a = 7.463 Å, b = 7.531 Å, c = 9.527 Å, β = 108.74 °
Ba ×2 at 0.7763 0.2500 0.5739
Ba ×2 at 0.7207 0.2500 0.0512
Si ×2 at 0.2895 0.2500 0.2067
Te ×4 at 0.5087 0.9927 0.2689
Te ×2 at 0.8762 0.7500 0.0671
Te ×2 at 0.9061 0.7500 0.6236
Volume 253.5 Å³ per formula unit, formation energy -1.272 eV/atom

---

# Crystal structures (±0.05 eV per atom)

### BaZnSi
Space group P6_3/mmc (No. 194), 6 atoms in the conventional cell
Cell: a = 4.385 Å, c = 9.576 Å
Ba ×2; neighbours 6 Zn at 3.48 Å, 6 Si at 3.48 Å, 8 Ba at 4.39–4.79 Å
Zn ×2; neighbours 3 Si at 2.53 Å, 6 Ba at 3.48 Å
Si ×2; neighbours 3 Zn at 2.53 Å, 6 Ba at 3.48 Å
Volume 79.7 Å³ per formula unit, formation energy -1.30 eV per formula unit

---

### Ba3Sm
Space group P6_3/mmc (No. 194), 8 atoms in the conventional cell
Cell: a = 8.707 Å, c = 7.151 Å
Ba ×6; neighbours 8 Ba at 4.31–4.39 Å, 4 Sm at 4.35 Å
Sm ×2; neighbours 12 Ba at 4.35 Å
Volume 234.7 Å³ per formula unit, formation energy 0.37 eV per formula unit

---

### Ba3Sm
Space group Pm-3m (No. 221), 4 atoms in the conventional cell
Cell: a = 6.185 Å
Ba ×3; neighbours 4 Sm at 4.37 Å, 8 Ba at 4.37 Å
Sm ×1; neighbours 12 Ba at 4.37 Å
Volume 236.6 Å³ per formula unit, formation energy 0.38 eV per formula unit

---

### BaSm3
Space group Pm-3m (No. 221), 4 atoms in the conventional cell
Cell: a = 5.382 Å
Ba ×1; neighbours 12 Sm at 3.81 Å
Sm ×3; neighbours 8 Sm at 3.81 Å, 4 Ba at 3.81 Å
Volume 155.9 Å³ per formula unit, formation energy 0.88 eV per formula unit